# Na2PrO3 polymorphs (calculated, from a machine-learned potential, ±4 kJ/mol)

A) Fddd, 83.3 Å³ per formula unit, energy above the lowest 0.1 kJ/mol; a = 6.713 Å, b = 9.708 Å, c = 20.454 Å
   Na: 6 O at 2.42–2.65 Å
   Pr: 6 O at 2.23–2.25 Å
   O: 2 Pr at 2.23–2.25 Å, 4 Na at 2.42–2.65 Å

B) P1, 83.7 Å³ per formula unit, energy above the lowest 119.2 kJ/mol; a = 6.723 Å, b = 8.640 Å, c = 18.878 Å, α = 87.7 °, β = 84.0 °, γ = 67.1 °
   Na: 4 to 5 O at 2.15–2.78 Å
   Pr: 6 to 8 O at 2.01–3.35 Å
   O: 1 to 3 Pr at 2.01–3.35 Å, 1 to 5 Na at 2.15–2.78 Å

C) C2/c, 83.2 Å³ per formula unit, energy above the lowest 0.0 kJ/mol; a = 5.929 Å, b = 10.288 Å, c = 11.096 Å, β = 100.4 °
   Na: 6 O at 2.37–2.61 Å
   Pr: 6 O at 2.23–2.25 Å
   O: 2 Pr at 2.23–2.25 Å, 4 Na at 2.37–2.61 Å

# NaPrS2 polymorphs (±7 meV/atom)

A) I4_1/amd, 95.1 Å³ per formula unit, energy above the lowest 13 meV/atom
   Na: 6 S at 2.84–3.09 Å
   Pr: 6 S at 2.81–2.84 Å
   S: 3 Pr at 2.81–2.84 Å, 3 Na at 2.84–3.09 Å
B) R-3m, 96.0 Å³ per formula unit, energy above the lowest 0 meV/atom
   Na: 6 S at 2.94 Å
   Pr: 6 S at 2.83 Å
   S: 3 Pr at 2.83 Å, 3 Na at 2.94 Å
C) P4/mmm, 92.6 Å³ per formula unit, energy above the lowest 86 meV/atom
   Na: 6 S at 2.77–2.89 Å
   Pr: 6 S at 2.77–2.89 Å
   S: 2 Na at 2.77 Å, 4 Pr at 2.89 Å
   S: 2 Pr at 2.77 Å, 4 Na at 2.89 Å

# Sr2PrNbO6 polymorphs

a) Pn-3, 148.1 Å³ per formula unit, relative energy 0 meV/atom
   Sr: 12 O at 2.96 Å
   Sr: 8 O at 2.50–3.06 Å
   Pr: 6 O at 2.32 Å
   Nb: 6 O at 1.99 Å
   O: 1 Nb at 1.99 Å, 1 Pr at 2.32 Å, 3 Sr at 2.50–3.06 Å
b) Fm-3m, 152.9 Å³ per formula unit, relative energy 84 meV/atom
   Sr: 12 O at 3.00 Å
   Pr: 6 O at 2.27 Å
   Nb: 6 O at 1.97 Å
   O: 1 Nb at 1.97 Å, 1 Pr at 2.27 Å, 4 Sr at 3.00 Å

# Ba2PrNbO6 polymorphs (±1.5 kcal/mol)

A) Pn-3, 156.9 Å³ per formula unit, energy above the lowest 2.1 kcal/mol; a = 8.562 Å; origin choice 2
   Ba (0.250, 0.250, 0.250): 12 O at 3.03 Å
   Ba (0.750, 0.750, 0.250): 12 O at 2.77–3.29 Å
   Pr (0.000, 0.000, 0.000): 6 O at 2.32 Å
   Nb (0.500, 0.500, 0.500): 6 O at 1.99 Å
   O (0.980, 0.022, 0.269): 1 Nb at 1.99 Å, 1 Pr at 2.32 Å, 4 Ba at 2.77–3.29 Å

B) Fm-3m, 157.8 Å³ per formula unit, energy above the lowest 3.8 kcal/mol; a = 8.579 Å
   Ba (0.750, 0.750, 0.750): 12 O at 3.04 Å
   Pr (0.000, 0.000, 0.000): 6 O at 2.30 Å
   Nb (0.000, 0.500, 0.000): 6 O at 1.98 Å
   O (0.731, 0.000, 0.000): 1 Nb at 1.98 Å, 1 Pr at 2.30 Å, 4 Ba at 3.04 Å

C) P2_1/c, 156.0 Å³ per formula unit, energy above the lowest 0.0 kcal/mol; a = 6.093 Å, b = 6.021 Å, c = 10.420 Å, β = 125.3 °
   Ba (0.244, 0.503, 0.748): 12 O at 2.69–3.41 Å
   Pr (0.500, 0.500, 0.500): 6 O at 2.33 Å
   Nb (0.000, 0.500, 0.000): 6 O at 1.99 Å
   O (0.294, 0.998, 0.729): 1 Nb at 1.99 Å, 1 Pr at 2.33 Å, 4 Ba at 2.69–3.41 Å
   O (0.803, 0.771, 0.535): 1 Nb at 2.00 Å, 1 Pr at 2.33 Å, 4 Ba at 2.81–3.26 Å
   O (0.811, 0.263, 0.035): 1 Nb at 2.00 Å, 1 Pr at 2.33 Å, 4 Ba at 2.77–3.32 Å

D) R-3, 156.1 Å³ per formula unit, energy above the lowest 0.1 kcal/mol; a = 6.074 Å, c = 14.657 Å
   Ba (0.333, 0.667, 0.918): 12 O at 2.72–3.37 Å
   Pr (0.000, 0.000, 0.000): 6 O at 2.33 Å
   Nb (0.333, 0.667, 0.167): 6 O at 1.99 Å
   O (0.029, 0.461, 0.245): 1 Nb at 1.99 Å, 1 Pr at 2.33 Å, 4 Ba at 2.72–3.37 Å

# BaSrPrNbO6 polymorphs

1) P-1, 151.2 Å³ per formula unit, energy above the lowest 0.0 kcal/mol; a = 5.970 Å, b = 5.995 Å, c = 8.450 Å, α = 89.5 °, β = 89.5 °, γ = 89.7 °
   Ba: 11 O at 2.66–3.56 Å
   Sr: 8 O at 2.54–3.13 Å
   Pr: 6 O at 2.32–2.35 Å
   Nb: 6 O at 1.99–2.01 Å
   O: 1 Nb at 1.99–2.01 Å, 1 Pr at 2.32–2.35 Å, 1 to 2 Ba at 2.66–3.56 Å, 1 to 2 Sr at 2.54–3.13 Å
2) P222, 151.8 Å³ per formula unit, energy above the lowest 1.4 kcal/mol; a = 8.424 Å, b = 8.483 Å, c = 8.496 Å
   Ba: 12 O at 2.70–3.50 Å
   Sr: 8 to 12 O at 2.50–3.30 Å
   Pr: 6 O at 2.31–2.34 Å
   Nb: 6 O at 1.98–2.01 Å
   O: 1 Nb at 1.98–2.01 Å, 1 Pr at 2.31–2.34 Å, 1 to 3 Ba at 2.70–3.50 Å, 1 to 2 Sr at 2.50–3.30 Å
3) F-43m, 155.4 Å³ per formula unit, energy above the lowest 13.4 kcal/mol; a = 8.534 Å
   Ba: 12 O at 3.02 Å
   Sr: 12 O at 3.02 Å
   Pr: 6 O at 2.29 Å
   Nb: 6 O at 1.98 Å
   O: 1 Nb at 1.98 Å, 1 Pr at 2.29 Å, 2 Sr at 3.02 Å, 2 Ba at 3.02 Å

# PrNb3O9 polymorphs (±2 kcal/mol)

A) P2_1/c, 165.4 Å³ per formula unit, energy above the lowest 0.0 kcal/mol
   Pr: 9 O at 2.42–3.30 Å
   Nb: 6 O at 1.78–2.21 Å
   O: 2 Nb at 1.78–2.21 Å, 0 to 2 Pr at 2.42–3.30 Å

B) P-1, 177.3 Å³ per formula unit, energy above the lowest 12.2 kcal/mol
   Pr: 12 O at 2.37–3.14 Å
   Nb: 6 O at 1.82–2.20 Å
   O: 2 Nb at 1.82–2.20 Å, 0 to 3 Pr at 2.37–3.14 Å

# Na3PrTi2Nb2O12 polymorphs (±13 kJ/mol)

A) P1, 230.8 Å³ per formula unit, energy above the lowest 16.6 kJ/mol; a = 5.445 Å, b = 5.484 Å, c = 7.728 Å, α = 90.0 °, β = 90.1 °, γ = 90.6 °
   Na: 9 to 10 O at 2.30–3.03 Å
   Pr: 12 O at 2.38–3.26 Å
   Ti: 6 O at 1.80–2.17 Å
   Nb: 6 O at 1.84–2.17 Å
   O: 1 Nb at 1.84–2.17 Å, 1 Ti at 1.80–2.17 Å, 1 to 4 Na at 2.30–3.03 Å, 0 to 2 Pr at 2.38–3.26 Å
B) Pmc2_1, 229.9 Å³ per formula unit, energy above the lowest 0.0 kJ/mol; a = 15.410 Å, b = 5.438 Å, c = 5.488 Å
   Na: 9 to 10 O at 2.33–3.05 Å
   Pr: 12 O at 2.40–3.14 Å
   Ti: 6 O at 1.85–2.09 Å
   Nb: 6 O at 1.86–2.12 Å
   O: 0 to 2 Ti at 1.85–2.09 Å, 0 to 4 Pr at 2.40–3.14 Å, 0 to 2 Nb at 1.86–2.12 Å, 0 to 3 Na at 2.33–3.05 Å

# Crystal structures (±3 kJ/mol per atom)

### Ba10Pr5SnNb4O30
Space group P-1 (No. 2), 50 atoms in the conventional cell
Cell: a = 8.530 Å, b = 10.422 Å, c = 10.440 Å, α = 80.18 °, β = 66.27 °, γ = 66.26 °
Ba ×2 at 0.2539 0.9990 0.4993
Ba ×2 at 0.0560 0.7941 0.0984
Ba ×2 at 0.6560 0.3983 0.2954
Ba ×2 at 0.4494 0.2022 0.9016
Ba ×2 at 0.8512 0.5991 0.7027
Pr ×2 at 0.1008 0.0986 0.1991
Pr ×1 at 0.5000 0.5000 0.0000
Pr ×2 at 0.2993 0.3023 0.5999
Nb ×2 at 0.6022 0.0986 0.2000
Nb ×2 at 0.2002 0.6999 0.4004
Sn ×1 at 0.0000 0.5000 0.0000
O ×2 at 0.9812 0.6653 0.4135
O ×2 at 0.7605 0.4776 0.0111
O ×2 at 0.3769 0.0736 0.2137
O ×2 at 0.1792 0.8676 0.8139
O ×2 at 0.5789 0.2647 0.6187
O ×2 at 0.3361 0.6247 0.1995
O ×2 at 0.1346 0.4264 0.7998
O ×2 at 0.7274 0.0339 0.0041
O ×2 at 0.5315 0.8267 0.6054
O ×2 at 0.9294 0.2262 0.4081
O ×2 at 0.0899 0.3004 0.0752
O ×2 at 0.6965 0.9087 0.2731
O ×2 at 0.3025 0.5072 0.4699
O ×2 at 0.8992 0.1093 0.6768
O ×2 at 0.4927 0.6998 0.8755
Volume 777.8 Å³ per formula unit, formation energy −15763 kJ/mol

### BaSrPrNbO6
Space group F-43m (No. 216), 40 atoms in the conventional cell
Cell: a = 8.534 Å
Ba ×4 at 0.5000 0.5000 0.0000
Sr ×4 at 0.5000 0.5000 0.5000
Pr ×4 at 0.2500 0.7500 0.2500
Nb ×4 at 0.7500 0.2500 0.7500
O ×24 at 0.0182 0.2500 0.2500
Volume 155.4 Å³ per formula unit, formation energy −3159 kJ/mol
Same arrangement of atoms: KLaFeSbO6, KNdEuWO6, BaCaDyFeO6, KCaSmSeO6

### BaSrPrNbO6
Space group P222 (No. 16), 40 atoms in the conventional cell
Cell: a = 8.424 Å, b = 8.483 Å, c = 8.496 Å
Ba ×1 at 0.5000 0.5000 0.0000
Ba ×1 at 0.0000 0.0000 0.5000
Ba ×1 at 0.0000 0.5000 0.0000
Ba ×1 at 0.5000 0.5000 0.5000
Sr ×1 at 0.0000 0.5000 0.5000
Sr ×1 at 0.5000 0.0000 0.5000
Sr ×1 at 0.0000 0.0000 0.0000
Sr ×1 at 0.5000 0.0000 0.0000
Pr ×4 at 0.2496 0.2485 0.7490
Nb ×4 at 0.7518 0.7548 0.2494
O ×4 at 0.2866 0.5216 0.7402
O ×4 at 0.5204 0.2083 0.7899
O ×4 at 0.2110 0.2610 0.0189
O ×4 at 0.2001 0.9820 0.7692
O ×4 at 0.9793 0.2886 0.7037
O ×4 at 0.2924 0.2201 0.4794
Volume 151.8 Å³ per formula unit, formation energy −3209 kJ/mol